# Relaxed crystal structures (computed, ±0.05 eV per atom)

### Ho3Rh3Ga8
Space group Immm (No. 71), 28 atoms in the conventional cell
Cell: a = 4.139 Å, b = 9.686 Å, c = 12.196 Å
Ho ×2 at 0.0000 0.5000 0.0000
Ho ×4 at 0.0000 0.5000 0.6711
Ga ×8 at 0.0000 0.7836 0.8778
Ga ×8 at 0.5000 0.3697 0.1699
Rh ×2 at 0.5000 0.5000 0.5000
Rh ×4 at 0.5000 0.2214 0.0000
Volume 244.5 Å³ per formula unit, formation energy -11.31 eV per formula unit

---

### Ho3Ru4Ga15
Space group Pnma (No. 62), 88 atoms in the conventional cell
Cell: a = 8.662 Å, b = 9.518 Å, c = 17.601 Å
Ho ×4 at 0.3727 0.2500 0.1681
Ho ×4 at 0.3758 0.2500 0.7485
Ho ×4 at 0.1267 0.2500 0.5272
Ga ×8 at 0.1268 0.0614 0.2531
Ga ×4 at 0.0038 0.2500 0.1695
Ga ×4 at 0.1326 0.2500 0.0421
Ga ×8 at 0.3741 0.5750 0.3306
Ga ×4 at 0.2176 0.2500 0.3618
Ga ×8 at 0.1250 0.0874 0.6727
Ga ×8 at 0.3770 0.0604 0.4652
Ga ×4 at 0.4529 0.2500 0.5788
Ga ×4 at 0.3028 0.2500 0.9168
Ga ×8 at 0.3741 0.0702 0.0324
Ru ×8 at 0.1164 0.0041 0.3908
Ru ×8 at 0.1297 0.0059 0.1130
Volume 362.8 Å³ per formula unit, formation energy -13.05 eV per formula unit

---

### HoRuGa3
Space group Pm-3m (No. 221), 15 atoms in the conventional cell
Cell: a = 6.338 Å
Ho ×3 at 0.0000 0.0000 0.5000
Ga ×1 at 0.0000 0.0000 0.0000
Ga ×8 at 0.7119 0.7119 0.2881
Ru ×3 at 0.5000 0.5000 0.0000
Volume 84.9 Å³ per formula unit, formation energy -3.31 eV per formula unit

---

### Ho2Ru3Ga9
Space group Cmcm (No. 63), 56 atoms in the conventional cell
Cell: a = 12.735 Å, b = 7.481 Å, c = 9.597 Å
Ho ×8 at 0.6621 0.8363 0.7500
Ga ×4 at 0.5000 0.1301 0.7500
Ga ×16 at 0.3356 0.1730 0.5769
Ga ×8 at 0.5000 0.3377 0.0613
Ga ×8 at 0.3927 0.4474 0.7500
Ru ×8 at 0.6762 0.5000 0.5000
Ru ×4 at 0.5000 0.0000 0.5000
Volume 228.6 Å³ per formula unit, formation energy -8.66 eV per formula unit